# Crystal structure (computed, from a machine-learned potential, ±0.7 kcal/mol per atom)

### Cs4MnSb2Cl12
Space group R-3m (No. 166), 57 atoms in the conventional cell
Cell: a = 7.445 Å, c = 36.178 Å
Cs ×6 at 0.3333 0.6667 0.2897
Cs ×6 at 0.6667 0.3333 0.2065
Mn ×3 at 0.3333 0.6667 0.1667
Sb ×6 at 0.0000 0.0000 0.2546
Cl ×18 at 0.6494 0.8247 0.2071
Cl ×18 at 0.3171 0.1586 0.2927
Volume 578.9 Å³ per formula unit, formation energy -764 kcal/mol